Relaxed crystal structure (computed, ±0.7 kcal/mol per atom)

### Cr4Se3S3
Space group R3 (No. 146), 30 atoms in the conventional cell
Cell: a = 6.095 Å, c = 16.953 Å
Cr ×3 at 0.3333 0.6667 0.6611; neighbours 3 S at 2.40 Å, 3 Se at 2.50 Å
Cr ×3 at 0.0000 0.0000 0.5048; neighbours 3 S at 2.40 Å, 3 Se at 2.51 Å
Cr ×3 at 0.6667 0.3333 0.6559; neighbours 3 S at 2.40 Å, 3 Se at 2.55 Å
Cr ×3 at 0.3333 0.6667 0.3370; neighbours 3 S at 2.41 Å, 3 Se at 2.48 Å
Se ×9 at 0.6764 0.0085 0.4157; neighbours 4 Cr at 2.48–2.55 Å
S ×9 at 0.3176 0.9939 0.5869; neighbours 4 Cr at 2.40 Å
Volume 181.8 Å³ per formula unit, formation energy -188 kcal/mol